Relaxed crystal structures (calculated, from a machine-learned potential, ±0.03 eV per atom)

### Sr2Cu3Pb2HoO8
Space group C2/m (No. 12), 32 atoms in the conventional cell
Cell: a = 5.388 Å, b = 5.360 Å, c = 15.644 Å, β = 90.53 °
Sr ×4 at 0.4925 0.5000 0.7800; neighbours 9 O at 2.56–2.77 Å
Ho ×2 at 0.5000 0.5000 0.0000; neighbours 8 O at 2.38 Å
Cu ×2 at 0.5000 0.5000 0.5000; neighbours 2 O at 1.86 Å
Cu ×4 at 0.9969 0.5000 0.8962; neighbours 5 O at 1.91–2.30 Å
Pb ×4 at 0.9941 0.5000 0.3869; neighbours 5 O at 2.13–3.04 Å
O ×8 at 0.2474 0.7499 0.9086; neighbours 2 Cu at 1.91 Å, 2 Ho at 2.38 Å, 2 Sr at 2.76 Å
O ×4 at 0.5578 0.5000 0.3828; neighbours 1 Cu at 1.86 Å, 4 Pb at 2.35–3.04 Å, 1 Sr at 2.56 Å
O ×4 at 0.9919 0.5000 0.7493; neighbours 1 Pb at 2.13 Å, 1 Cu at 2.30 Å, 4 Sr at 2.72 Å
Volume 225.9 Å³ per formula unit, formation energy -31.27 eV per formula unit

### PdSnTe
Space group Pbca (No. 61), 24 atoms in the conventional cell
Cell: a = 6.512 Å, b = 6.578 Å, c = 12.872 Å
Sn ×8 at 0.3598 0.1793 0.5636; neighbours 3 Pd at 2.63–2.66 Å, 1 Te at 2.87 Å, 1 Sn at 3.40 Å
Te ×8 at 0.6267 0.0570 0.1788; neighbours 3 Pd at 2.67–2.73 Å, 1 Sn at 2.87 Å
Pd ×8 at 0.9959 0.6798 0.3717; neighbours 3 Sn at 2.63–2.66 Å, 3 Te at 2.67–2.73 Å
Volume 68.9 Å³ per formula unit, formation energy -1.51 eV per formula unit

* * *

Relaxed crystal structures (±5 kJ/mol per atom)

Mg6CdCoO8
Space group P4/mmm (No. 123), 16 atoms in the conventional cell
Cell: a = 4.290 Å, c = 8.539 Å
Mg ×1 at 0.5000 0.5000 0.5000; neighbours 6 O at 2.12–2.15 Å
Mg ×1 at 0.0000 0.0000 0.5000; neighbours 6 O at 2.00–2.15 Å
Mg ×4 at 0.5000 0.0000 0.2553; neighbours 6 O at 2.09–2.18 Å
Cd ×1 at 0.0000 0.0000 0.0000; neighbours 6 O at 2.15–2.27 Å
Co ×1 at 0.5000 0.5000 0.0000; neighbours 6 O at 2.15 Å
O ×2 at 0.5000 0.5000 0.2520; neighbours 5 Mg at 2.12–2.15 Å, 1 Co at 2.15 Å
O ×2 at 0.0000 0.0000 0.2657; neighbours 5 Mg at 2.00–2.15 Å, 1 Cd at 2.27 Å
O ×2 at 0.5000 0.0000 0.0000; neighbours 2 Co at 2.15 Å, 2 Cd at 2.15 Å, 2 Mg at 2.18 Å
O ×2 at 0.5000 0.0000 0.5000; neighbours 6 Mg at 2.09–2.15 Å
Volume 157.2 Å³ per formula unit, formation energy −4011 kJ/mol
Same arrangement of atoms: Mg6YNbO8, Mg6TiVO8, LiMg6GaO8, Mg6ZnCrO8

LaYbCd2
Space group Fm-3m (No. 225), 16 atoms in the conventional cell
Cell: a = 7.688 Å
La ×4 at 0.5000 0.5000 0.0000; neighbours 8 Cd at 3.33 Å, 6 Yb at 3.84 Å
Yb ×4 at 0.5000 0.5000 0.5000; neighbours 8 Cd at 3.33 Å, 6 La at 3.84 Å
Cd ×8 at 0.7500 0.7500 0.2500; neighbours 4 La at 3.33 Å, 4 Yb at 3.33 Å
Volume 113.6 Å³ per formula unit, formation energy −140 kJ/mol
Same arrangement of atoms: NdYZn2, NaSrHg2, NdYIn2, Mg2CeTm